## Lowest-energy products of mixtures of solids, 0 K (calculated, from a machine-learned potential)

4 FeF2 + 4 AuF3 ⟶ Au + Au3F8 + 4 FeF3
Formation energies (kcal/mol): FeF2 -171; AuF3 -88; Au 0; Au3F8 -238; FeF3 -238.
ΔE = 1×(0) + 1×(-238) + 4×(-238) − 4×(-171) − 4×(-88) = -154 ± 13 kcal/mol

ThO2 + Mn: no products of lower energy found

3 SrO + 2 Pr ⟶ 3 Sr + Pr2O3
Formation energies (kcal/mol): SrO -142; Pr 0; Sr 0; Pr2O3 -430.
ΔE = 3×(0) + 1×(-430) − 3×(-142) − 2×(0) = -4 ± 4 kcal/mol

* * *

6 PrBr3 + 6 Sm -> 4 Pr + Pr2Br5 + Sm6Br13
Formation energies (kcal/mol): PrBr3 −202.6; Sm 0.0; Pr 0.0; Pr2Br5 −338.4; Sm6Br13 −1008.6.
ΔE = 4×(0.0) + 1×(−338.4) + 1×(−1008.6) − 6×(−202.6) − 6×(0.0) ≈ −131 ± 14 kcal/mol

BCl3 + HoCl3: no products of lower energy found

SrTe + OsTe2: no products of lower energy found

3 SnBr4 + 4 Pr -> 3 Sn + 4 PrBr3
Formation energies (kcal/mol): SnBr4 −88.7; Pr 0.0; Sn 0.0; PrBr3 −202.6.
ΔE = 3×(0.0) + 4×(−202.6) − 3×(−88.7) − 4×(0.0) ≈ −544 ± 9 kcal/mol

2 HgO + Zr -> 2 Hg + ZrO2
Formation energies (kcal/mol): HgO −21.4; Zr 0.0; Hg 0.0; ZrO2 −262.9.
ΔE = 2×(0.0) + 1×(−262.9) − 2×(−21.4) − 1×(0.0) ≈ −220 ± 2 kcal/mol

K2Se + Cs2Se: no products of lower energy found

As2O5 + 5 Be -> 2 As + 5 BeO
Formation energies (kcal/mol): As2O5 −218; Be 0; As 0; BeO −146.
ΔE = 2×(0) + 5×(−146) − 1×(−218) − 5×(0) = −512 ± 5 kcal/mol

2 ReF7 + 7 Ni -> 2 Re + 7 NiF2
Formation energies (kcal/mol): ReF7 −355.4; Ni 0.0; Re 0.0; NiF2 −157.7.
ΔE = 2×(0.0) + 7×(−157.7) − 2×(−355.4) − 7×(0.0) ≈ −393 ± 10 kcal/mol